# Relaxed crystal structures (calculated, ±0.05 eV per atom)

Ti2CoGe
Space group F-43m (No. 216), 16 atoms in the conventional cell
Cell: a = 6.091 Å
Ti ×4 at 0.2500 0.7500 0.7500; neighbours 4 Ti at 2.64 Å, 4 Ge at 2.64 Å, 6 Co at 3.05 Å
Ti ×4 at 0.0000 0.0000 0.0000; neighbours 4 Co at 2.64 Å, 4 Ti at 2.64 Å, 6 Ge at 3.05 Å
Co ×4 at 0.7500 0.2500 0.2500; neighbours 10 Ti at 2.64–3.05 Å, 4 Ge at 2.64 Å
Ge ×4 at 0.5000 0.5000 0.5000; neighbours 10 Ti at 2.64–3.05 Å, 4 Co at 2.64 Å
Volume 56.5 Å³ per formula unit, formation energy -0.97 eV per formula unit

MgSc5Al4
Space group P4/mmm (No. 123), 10 atoms in the conventional cell
Cell: a = 3.401 Å, c = 17.031 Å
Mg ×1 at 0.5000 0.5000 0.0000; neighbours 8 Sc at 3.04 Å, 4 Mg at 3.40 Å
Sc ×2 at 0.0000 0.0000 0.8904; neighbours 4 Al at 2.92 Å, 4 Mg at 3.04 Å, 6 Sc at 3.34–3.73 Å
Sc ×2 at 0.0000 0.0000 0.3058; neighbours 8 Al at 2.92–2.94 Å, 6 Sc at 3.31–3.40 Å
Sc ×1 at 0.0000 0.0000 0.5000; neighbours 8 Al at 2.92 Å, 6 Sc at 3.31–3.40 Å
Al ×2 at 0.5000 0.5000 0.2064; neighbours 8 Sc at 2.92–2.94 Å
Al ×2 at 0.5000 0.5000 0.4030; neighbours 8 Sc at 2.92 Å
Volume 197.0 Å³ per formula unit, formation energy -3.90 eV per formula unit